## Relaxed crystal structures (computed, machine-learned potential, ±5 kJ/mol per atom)

### MgSn
Space group Pm-3m (No. 221), 2 atoms in the conventional cell
Cell: a = 3.602 Å
Mg ×1 at 0.5000 0.5000 0.5000
Sn ×1 at 0.0000 0.0000 0.0000
Volume 46.7 Å³ per formula unit, formation energy -19 kJ/mol

### ScCoGa5
Space group P4/mmm (No. 123), 7 atoms in the conventional cell
Cell: a = 4.102 Å, c = 6.598 Å
Sc ×1 at 0.5000 0.5000 0.0000
Ga ×4 at 0.5000 0.0000 0.3030
Ga ×1 at 0.0000 0.0000 0.0000
Co ×1 at 0.5000 0.5000 0.5000
Volume 111.0 Å³ per formula unit, formation energy -327 kJ/mol